## Mixtures of solids and their lowest-energy products at 0 K (computed)

PmCl3 + SbCl5: no products of lower energy found

Na2S + Tl: no products of lower energy found

3 CdTe + 2 Gd ⟶ 3 Cd + Gd2Te3
Formation energies (eV): CdTe -1.06; Gd 0.00; Cd 0.00; Gd2Te3 -8.19.
ΔE = 3×(0.00) + 1×(-8.19) − 3×(-1.06) − 2×(0.00) = -5.01 ± 0.3 eV

GeI2 + HgI2: no products of lower energy found

YbBr3 + 3 Li ⟶ Yb + 3 LiBr
Formation energies (eV): YbBr3 -7.786; Li 0.000; Yb 0.000; LiBr -3.573.
ΔE = 1×(0.000) + 3×(-3.573) − 1×(-7.786) − 3×(0.000) ≈ -2.93 ± 0.14 eV

MoS2 + Co: no products of lower energy found